Relaxed crystal structures (calculated, machine-learned potential, ±5 kJ/mol per atom)

### ZrIr3
Space group Pm-3m (No. 221), 4 atoms in the conventional cell
Cell: a = 3.937 Å
Zr ×1 at 0.5000 0.5000 0.5000; neighbours 12 Ir at 2.78 Å, 6 Zr at 3.94 Å
Ir ×3 at 0.0000 0.0000 0.5000; neighbours 4 Zr at 2.78 Å, 8 Ir at 2.78 Å
Volume 61.0 Å³ per formula unit, formation energy -289 kJ/mol

### Zr4Ir
Space group P-1 (No. 2), 10 atoms in the conventional cell
Cell: a = 5.728 Å, b = 5.781 Å, c = 7.414 Å, α = 80.05 °, β = 72.57 °, γ = 61.34 °
Zr ×2 at 0.2877 0.8593 0.2694; neighbours 3 Ir at 2.74–3.48 Å, 11 Zr at 2.96–3.90 Å
Zr ×2 at 0.7378 0.3155 0.2958; neighbours 3 Ir at 2.79–3.62 Å, 11 Zr at 2.96–3.60 Å
Zr ×2 at 0.2444 0.4416 0.0999; neighbours 4 Ir at 2.83–3.69 Å, 10 Zr at 3.02–3.30 Å
Zr ×2 at 0.2355 0.2452 0.5308; neighbours 2 Ir at 2.72–3.61 Å, 12 Zr at 2.97–3.84 Å
Ir ×2 at 0.7450 0.9336 0.1068; neighbours 12 Zr at 2.72–3.69 Å, 2 Ir at 3.25–3.34 Å
Volume 102.7 Å³ per formula unit, formation energy -148 kJ/mol

### ZrIr
Space group Cmcm (No. 63), 16 atoms in the conventional cell
Cell: a = 3.377 Å, b = 19.568 Å, c = 4.356 Å
Zr ×4 at 0.5000 0.1946 0.2500; neighbours 7 Ir at 2.70–3.18 Å, 10 Zr at 3.38–4.36 Å
Zr ×4 at 0.0000 0.4395 0.2500; neighbours 8 Ir at 2.69–2.85 Å, 8 Zr at 3.22–4.36 Å
Ir ×4 at 0.0000 0.0571 0.2500; neighbours 8 Zr at 2.76–3.18 Å, 6 Ir at 3.07–3.38 Å
Ir ×4 at 0.5000 0.3325 0.2500; neighbours 7 Zr at 2.69–2.81 Å, 4 Ir at 3.07–3.38 Å
Volume 36.0 Å³ per formula unit, formation energy -168 kJ/mol

### K
Space group Cmcm (No. 63), 4 atoms in the conventional cell
Cell: a = 4.641 Å, b = 7.985 Å, c = 7.559 Å
K ×4 at 0.0000 0.6685 0.7500; neighbours 12 K at 4.62–4.64 Å
Volume 70.0 Å³ per formula unit, formation energy 0 kJ/mol

### K
Space group R-3m (No. 166), 9 atoms in the conventional cell
Cell: a = 4.632 Å, c = 33.934 Å
K ×3 at 0.0000 0.0000 0.5000; neighbours 12 K at 4.62–4.63 Å
K ×6 at 0.6667 0.3333 0.6108; neighbours 12 K at 4.62–4.64 Å
Volume 70.1 Å³ per formula unit, formation energy 0 kJ/mol

### K
Space group P6_3/mmc (No. 194), 2 atoms in the conventional cell
Cell: a = 4.630 Å, c = 7.575 Å
K ×2 at 0.3333 0.6667 0.2500; neighbours 12 K at 4.63 Å
Volume 70.3 Å³ per formula unit, formation energy 0 kJ/mol